## Polymorphs of Li2Mn2P2O9 (calculated, ±10 kJ/mol)

a) Pnma, 174.5 Å³ per formula unit, relative energy 52.9 kJ/mol; a = 8.326 Å, b = 5.471 Å, c = 15.319 Å
   Li: 3 O at 1.79–2.13 Å
   Mn: 6 O at 1.83–2.20 Å, 0 to 2 Mn at 2.74 Å
   P: 4 O at 1.48–1.62 Å
   O: 0 to 1 P at 1.48–1.62 Å, 0 to 3 Mn at 1.83–2.20 Å, 0 to 1 Li at 1.79–2.13 Å
b) P-1, 181.5 Å³ per formula unit, relative energy 0.0 kJ/mol; a = 5.643 Å, b = 8.256 Å, c = 15.593 Å, α = 90.0 °, β = 88.2 °, γ = 90.0 °
   Li: 3 O at 1.83–1.96 Å
   Mn: 6 O at 1.84–2.28 Å
   P: 4 O at 1.51–1.57 Å
   O: 0 to 1 P at 1.51–1.57 Å, 0 to 3 Mn at 1.84–2.28 Å, 0 to 2 Li at 1.83–1.96 Å

---

## Polymorphs of Li2Mn2S3O12 (±7 meV/atom)

a) Pbcn, 237.9 Å³ per formula unit, energy above the lowest 4 meV/atom; a = 12.405 Å, b = 8.654 Å, c = 8.863 Å
   Li: 4 O at 1.92–1.95 Å
   Mn: 6 O at 2.09–2.25 Å
   S: 4 O at 1.45–1.48 Å
   O: 1 S at 1.45–1.48 Å, 1 Mn at 2.09–2.25 Å, 0 to 1 Li at 1.92–1.95 Å

b) C2/c, 225.6 Å³ per formula unit, energy above the lowest 7 meV/atom; a = 13.189 Å, b = 8.752 Å, c = 8.736 Å, β = 116.5 °
   Li: 4 O at 1.96–2.11 Å
   Mn: 6 O at 2.08–2.26 Å
   S: 4 O at 1.45–1.50 Å
   O: 1 S at 1.45–1.50 Å, 0 to 2 Li at 1.96–2.11 Å, 0 to 2 Mn at 2.08–2.26 Å

c) Pbca, 228.6 Å³ per formula unit, energy above the lowest 0 meV/atom; a = 8.677 Å, b = 8.775 Å, c = 24.022 Å
   Li: 4 O at 1.92–2.00 Å
   Mn: 6 O at 2.09–2.27 Å
   S: 4 O at 1.45–1.50 Å
   O: 1 S at 1.45–1.50 Å, 0 to 2 Mn at 2.09–2.27 Å, 0 to 2 Li at 1.92–2.00 Å